# Crystal structures (calculated, ±1.5 kcal/mol per atom)

Nd2Fe14Ga3C2
Space group C2/m (No. 12), 42 atoms in the conventional cell
Cell: a = 9.786 Å, b = 8.722 Å, c = 6.543 Å, β = 98.59 °
Nd ×4 at 0.1505 0.5000 0.8364
Ga ×2 at 0.0000 0.0000 0.0000
Ga ×4 at 0.2500 0.2500 0.5000
Fe ×4 at 0.4067 0.5000 0.5938
Fe ×4 at 0.8431 0.5000 0.6507
Fe ×8 at 0.0975 0.7530 0.1553
Fe ×4 at 0.0000 0.7158 0.5000
Fe ×8 at 0.3568 0.6416 0.2146
C ×4 at 0.2500 0.7500 0.0000
Volume 276.1 Å³ per formula unit, formation energy -52 kcal/mol

---

CoCN5IO4
Space group P-1 (No. 2), 48 atoms in the conventional cell
Cell: a = 7.854 Å, b = 9.971 Å, c = 10.332 Å, α = 89.90 °, β = 81.21 °, γ = 89.98 °
Co ×2 at 0.2734 0.9691 0.7512
Co ×2 at 0.7274 0.4687 0.7493
C ×2 at 0.3525 0.2666 0.8873
C ×2 at 0.6477 0.7665 0.6129
I ×2 at 0.2326 0.8560 0.4661
I ×2 at 0.7675 0.3560 0.0351
N ×2 at 0.1835 0.5158 0.6161
N ×2 at 0.8167 0.0154 0.8827
N ×2 at 0.4276 0.9243 0.8199
N ×2 at 0.5735 0.4239 0.6804
N ×2 at 0.1752 0.0393 0.4307
N ×2 at 0.8248 0.5394 0.0697
N ×2 at 0.1985 0.1274 0.7650
N ×2 at 0.8021 0.6271 0.7352
N ×2 at 0.1486 0.4149 0.5865
N ×2 at 0.8520 0.9150 0.9135
O ×2 at 0.4648 0.1879 0.8915
O ×2 at 0.5353 0.6878 0.6092
O ×2 at 0.2118 0.2445 0.8155
O ×2 at 0.7887 0.7442 0.6845
O ×2 at 0.3380 0.3840 0.9438
O ×2 at 0.6621 0.8839 0.5561
O ×2 at 0.1835 0.8439 0.6597
O ×2 at 0.8169 0.3437 0.8416
Volume 199.9 Å³ per formula unit, formation energy 117 kcal/mol

---

TmNpRu2
Space group Fm-3m (No. 225), 16 atoms in the conventional cell
Cell: a = 6.689 Å
Tm ×4 at 0.5000 0.0000 0.0000
Np ×4 at 0.0000 0.0000 0.0000
Ru ×8 at 0.2500 0.2500 0.7500
Volume 74.8 Å³ per formula unit, formation energy -30 kcal/mol

---

Mg14CdCO16
Space group P4mm (No. 99), 32 atoms in the conventional cell
Cell: a = 8.596 Å, c = 4.180 Å
Mg ×2 at 0.0000 0.5000 0.0027
Mg ×4 at 0.0000 0.2538 0.5017
Mg ×4 at 0.5000 0.2352 0.5049
Mg ×4 at 0.2562 0.2562 0.0012
Cd ×1 at 0.0000 0.0000 0.0018
C ×1 at 0.5000 0.5000 0.0734
O ×4 at 0.2626 0.0000 0.0018
O ×4 at 0.2363 0.5000 0.0013
O ×4 at 0.2539 0.2539 0.5018
O ×1 at 0.0000 0.0000 0.5018
O ×2 at 0.0000 0.5000 0.5022
O ×1 at 0.5000 0.5000 0.3625
Volume 308.9 Å³ per formula unit, formation energy -1998 kcal/mol

---

AlVTe2O8
Space group P2_1/c (No. 14), 48 atoms in the conventional cell
Cell: a = 7.906 Å, b = 4.806 Å, c = 17.590 Å, β = 113.01 °
Al ×4 at 0.4879 0.7529 0.8237
V ×4 at 0.7708 0.2262 0.9287
Te ×4 at 0.1711 0.2682 0.7205
Te ×4 at 0.2947 0.1660 0.9305
O ×4 at 0.2666 0.5817 0.7841
O ×4 at 0.4674 0.9211 0.9196
O ×4 at 0.7195 0.9301 0.8618
O ×4 at 0.5989 0.5736 0.7500
O ×4 at 0.5950 0.4538 0.8995
O ×4 at 0.1288 0.1145 0.8197
O ×4 at 0.1689 0.8892 0.9651
O ×4 at 0.9446 0.3754 0.9193
Volume 153.8 Å³ per formula unit, formation energy -550 kcal/mol

---

Li6FeS4
Space group P6_3mc (No. 186), 22 atoms in the conventional cell
Cell: a = 8.055 Å, c = 6.262 Å
Li ×6 at 0.8511 0.7022 0.0263
Li ×6 at 0.5391 0.4609 0.3833
Fe ×2 at 0.6667 0.3333 0.7548
S ×6 at 0.8236 0.6471 0.6345
S ×2 at 0.6667 0.3333 0.1241
Volume 175.9 Å³ per formula unit, formation energy -325 kcal/mol